# Reaction energies between solids at 0 K (calculated)

2 KCl + DyCl3 = K2DyCl5
Formation energies (eV): KCl -4.528; DyCl3 -10.495; K2DyCl5 -20.154.
ΔE = 1×(-20.154) − 2×(-4.528) − 1×(-10.495) ≈ -0.60 ± 0.06 eV

MgSe + Yb2Se3 = MgYb2Se4
Formation energies (eV): MgSe -3.04; Yb2Se3 -9.32; MgYb2Se4 -12.42.
ΔE = 1×(-12.42) − 1×(-3.04) − 1×(-9.32) = -0.06 ± 0.2 eV

BaS + GeS2 = BaGeS3
Formation energies (eV): BaS -4.906500; GeS2 -1.322130; BaGeS3 -6.873700.
ΔE = 1×(-6.873700) − 1×(-4.906500) − 1×(-1.322130) ≈ -0.65 ± 0.11 eV

2 RbCl + CeCl3 = Rb2CeCl5
Formation energies (eV): RbCl -4.52; CeCl3 -10.97; Rb2CeCl5 -20.43.
ΔE = 1×(-20.43) − 2×(-4.52) − 1×(-10.97) = -0.42 ± 0.06 eV

NbF5 + SeF4 = NbSeF9
Formation energies (eV): NbF5 -18.966; SeF4 -8.678; NbSeF9 -27.893.
ΔE = 1×(-27.893) − 1×(-18.966) − 1×(-8.678) ≈ -0.25 ± 0.3 eV

2 B2O3 + Tl2O = Tl2B4O7
Formation energies (eV): B2O3 -13.4201; Tl2O -1.6843; Tl2B4O7 -29.8993.
ΔE = 1×(-29.8993) − 2×(-13.4201) − 1×(-1.6843) ≈ -1.37 ± 0.2 eV

Na2S + 3 Tl2S = 2 NaTl3S2
Formation energies (eV): Na2S -3.852; Tl2S -0.872; NaTl3S2 -2.945.
ΔE = 2×(-2.945) − 1×(-3.852) − 3×(-0.872) ≈ 0.58 ± 0.3 eV

MnO + 2 CaO = Ca2MnO3
Formation energies (eV): MnO -4.084; CaO -6.584; Ca2MnO3 -17.114.
ΔE = 1×(-17.114) − 1×(-4.084) − 2×(-6.584) ≈ 0.14 ± 0.1 eV

* * *

2 Na2O + WO2 → Na4WO4
Formation energies (kcal/mol): Na2O -99; WO2 -142; Na4WO4 -392.
ΔE = 1×(-392) − 2×(-99) − 1×(-142) = -52 ± 3 kcal/mol

NbF5 + ClF3 → NbClF8
Formation energies (kcal/mol): NbF5 -437; ClF3 -51; NbClF8 -491.
ΔE = 1×(-491) − 1×(-437) − 1×(-51) = -3 ± 1.7 kcal/mol

Cs2O + 2 I2O5 → Cs2I4O11
Formation energies (kcal/mol): Cs2O -81.1; I2O5 -40.2; Cs2I4O11 -297.9.
ΔE = 1×(-297.9) − 1×(-81.1) − 2×(-40.2) ≈ -136 ± 7 kcal/mol

3 Cr2S3 + Dy2S3 → 2 DyCr3S6
Formation energies (kcal/mol): Cr2S3 -105.8; Dy2S3 -276.4; DyCr3S6 -294.6.
ΔE = 2×(-294.6) − 3×(-105.8) − 1×(-276.4) ≈ 5 ± 11 kcal/mol

ThF4 + TlF → TlThF5
Formation energies (kcal/mol): ThF4 -505; TlF -78; TlThF5 -593.
ΔE = 1×(-593) − 1×(-505) − 1×(-78) = -10 ± 1.2 kcal/mol

2 BiI3 + 3 KI → K3Bi2I9
Formation energies (kcal/mol): BiI3 -36.6; KI -78.6; K3Bi2I9 -304.4.
ΔE = 1×(-304.4) − 2×(-36.6) − 3×(-78.6) ≈ 5 ± 2 kcal/mol

* * *

SbF5 + IF5 ⟶ SbIF10
Formation energies (eV): SbF5 -13.962; IF5 -9.374; SbIF10 -23.630.
ΔE = 1×(-23.630) − 1×(-13.962) − 1×(-9.374) ≈ -0.29 ± 0.09 eV

3 B2O3 + Sm2O3 ⟶ 2 SmB3O6
Formation energies (eV): B2O3 -13.42; Sm2O3 -18.84; SmB3O6 -31.03.
ΔE = 2×(-31.03) − 3×(-13.42) − 1×(-18.84) = -2.96 ± 0.3 eV

Na2O + 3 PdO ⟶ Na2Pd3O4
Formation energies (eV): Na2O -4.291; PdO -1.170; Na2Pd3O4 -8.955.
ΔE = 1×(-8.955) − 1×(-4.291) − 3×(-1.170) ≈ -1.15 ± 0.15 eV

2 CuO + Pr2O3 ⟶ Cu2Pr2O5
Formation energies (eV): CuO -1.61; Pr2O3 -18.63; Cu2Pr2O5 -21.74.
ΔE = 1×(-21.74) − 2×(-1.61) − 1×(-18.63) = 0.11 ± 0.15 eV

3 ZnO + K2O ⟶ K2Zn3O4
Formation energies (eV): ZnO -3.65; K2O -3.63; K2Zn3O4 -15.43.
ΔE = 1×(-15.43) − 3×(-3.65) − 1×(-3.63) = -0.85 ± 0.15 eV

PdF4 + CuF2 ⟶ CuPdF6
Formation energies (eV): PdF4 -5.67; CuF2 -5.60; CuPdF6 -11.66.
ΔE = 1×(-11.66) − 1×(-5.67) − 1×(-5.60) = -0.39 ± 0.06 eV

4 MoO3 + Rb2O ⟶ Rb2Mo4O13
Formation energies (eV): MoO3 -7.804; Rb2O -3.358; Rb2Mo4O13 -39.980.
ΔE = 1×(-39.980) − 4×(-7.804) − 1×(-3.358) ≈ -5.41 ± 0.3 eV

Ag2Se + Tm2Se3 ⟶ 2 AgTmSe2
Formation energies (eV): Ag2Se -0.43; Tm2Se3 -10.67; AgTmSe2 -5.65.
ΔE = 2×(-5.65) − 1×(-0.43) − 1×(-10.67) = -0.20 ± 0.2 eV

* * *

PbF2 + TeF4 -> PbTeF6   -27 ± 20 kJ/mol
5 SrF2 + 2 AlF3 -> Sr5Al2F16   -34 ± 16 kJ/mol
CsF + 4 AsF3 -> CsAs4F13   -89 ± 13 kJ/mol
2 KF + DyF3 -> K2DyF5   -48 ± 6 kJ/mol
3 Na2O + ZnO -> Na6ZnO4   -45 ± 18 kJ/mol
P2O5 + 2 WO3 -> W2P2O11   -127 ± 20 kJ/mol
Ga2O3 + 4 SrO -> Sr4Ga2O7   -92 ± 20 kJ/mol
NaI + AlI3 -> NaAlI4   -19 ± 4 kJ/mol
CaBr2 + KBr -> KCaBr3   -15 ± 4 kJ/mol
In2S3 + Ga2S3 -> 2 InGaS3   -8 ± 20 kJ/mol